V5Al8 polymorphs (calculated, from a machine-learned potential, ±7 meV/atom)

1) I-43m, 192.5 Å³ per formula unit, relative energy 0 meV/atom
   Al: 6 V at 2.61–2.93 Å, 5 to 6 Al at 2.70–2.88 Å
   V: 9 to 10 Al at 2.61–2.93 Å, 3 V at 2.69–2.78 Å

2) Cm, 195.5 Å³ per formula unit, relative energy 4 meV/atom
   Al: 3 to 5 V at 2.58–3.12 Å, 5 to 7 Al at 2.63–3.02 Å
   V: 4 to 9 Al at 2.58–3.12 Å, 4 to 9 V at 2.60–3.66 Å